# Crystal structures of Li2ZnSn (calculated, from a machine-learned potential, ±3 kJ/mol)

A) Fm-3m, 65.9 Å³ per formula unit, energy above the lowest 33.5 kJ/mol; a = 6.413 Å
   Li (0.750, 0.250, 0.250): 4 Sn at 2.78 Å, 4 Zn at 2.78 Å
   Zn (0.500, 0.500, 0.500): 8 Li at 2.78 Å, 6 Sn at 3.21 Å
   Sn (0.000, 0.500, 0.500): 8 Li at 2.78 Å, 6 Zn at 3.21 Å

B) F-43m, 66.8 Å³ per formula unit, energy above the lowest 0.0 kJ/mol; a = 6.441 Å
   Li (0.250, 0.750, 0.750): 4 Sn at 2.79 Å, 4 Li at 2.79 Å
   Li (0.500, 0.500, 0.500): 4 Li at 2.79 Å, 4 Zn at 2.79 Å, 6 Sn at 3.22 Å
   Zn (0.750, 0.250, 0.250): 4 Sn at 2.79 Å, 4 Li at 2.79 Å
   Sn (0.500, 0.000, 0.500): 4 Zn at 2.79 Å, 10 Li at 2.79–3.22 Å

* * *

# Crystal structures of Li2ZrF6 (±6 kJ/mol)

1) P-31m, 97.2 Å³ per formula unit, energy above the lowest 2.0 kJ/mol; a = 4.927 Å, c = 4.623 Å
   Li: 6 F at 2.00 Å
   Zr: 6 F at 2.01 Å
   F: 2 Li at 2.00 Å, 1 Zr at 2.01 Å
2) C2/c, 89.8 Å³ per formula unit, energy above the lowest 33.6 kJ/mol; a = 9.972 Å, b = 7.740 Å, c = 5.083 Å, β = 113.7 °
   Li: 6 F at 1.82–2.23 Å
   Zr: 8 F at 2.01–2.31 Å
   F: 2 Li at 1.82–2.23 Å, 1 to 2 Zr at 2.01–2.31 Å
3) P2_1/c, 93.8 Å³ per formula unit, energy above the lowest 0.0 kJ/mol; a = 7.370 Å, b = 4.889 Å, c = 10.883 Å, β = 107.0 °
   Li: 5 F at 1.88–2.19 Å
   Zr: 8 F at 2.01–2.34 Å
   F: 1 to 2 Li at 1.88–2.19 Å, 1 to 2 Zr at 2.01–2.34 Å

* * *

# Crystal structures of Li32Cr11Ti5O48 (±15 kcal/mol)

a) P1, 805.5 Å³ per formula unit, relative energy 1.7 kcal/mol; a = 4.957 Å, b = 4.958 Å, c = 37.844 Å, α = 91.1 °, β = 91.1 °, γ = 119.9 °
   Li: 6 O at 1.98–2.26 Å
   Ti: 6 O at 1.91–1.98 Å
   Cr: 6 O at 1.84–1.97 Å
   O: 1 to 2 Cr at 1.84–1.97 Å, 0 to 1 Ti at 1.91–1.98 Å, 4 Li at 1.98–2.26 Å

b) C2, 805.7 Å³ per formula unit, relative energy 0.0 kcal/mol; a = 4.985 Å, b = 8.552 Å, c = 37.819 Å, β = 91.9 °
   Li: 6 O at 2.00–2.25 Å
   Ti: 6 O at 1.91–1.99 Å
   Cr: 6 O at 1.84–1.97 Å
   O: 1 to 2 Cr at 1.84–1.97 Å, 0 to 1 Ti at 1.91–1.99 Å, 4 Li at 2.00–2.25 Å